# Crystal structures (computed, from a machine-learned potential, ±0.05 eV/atom)

### Cr3Ge
Space group Pm-3n (No. 223), 8 atoms in the conventional cell
Cell: a = 4.604 Å
Cr ×6 at 0.2500 0.0000 0.5000; neighbours 10 Cr at 2.30–2.82 Å, 4 Ge at 2.57 Å
Ge ×2 at 0.0000 0.0000 0.0000; neighbours 12 Cr at 2.57 Å
Volume 48.8 Å³ per formula unit, formation energy -0.133 eV/atom

### Ta2VRh
Space group P4/mmm (No. 123), 4 atoms in the conventional cell
Cell: a = 4.419 Å, c = 3.190 Å
Ta ×2 at 0.5000 0.0000 0.0000; neighbours 4 Rh at 2.73 Å, 4 V at 2.73 Å, 6 Ta at 3.12–3.19 Å
V ×1 at 0.0000 0.0000 0.5000; neighbours 8 Ta at 2.73 Å, 4 Rh at 3.12 Å, 2 V at 3.19 Å
Rh ×1 at 0.5000 0.5000 0.5000; neighbours 8 Ta at 2.73 Å, 4 V at 3.12 Å, 2 Rh at 3.19 Å
Volume 62.3 Å³ per formula unit, formation energy -0.275 eV/atom

* * *

# Crystal structure (±0.05 eV per atom)

Pt2CuAl
Space group P4/mmm (No. 123), 4 atoms in the conventional cell
Cell: a = 3.954 Å, c = 3.469 Å
Al ×1 at 0.0000 0.0000 0.0000; neighbours 8 Pt at 2.63 Å, 4 Cu at 2.80 Å
Cu ×1 at 0.5000 0.5000 0.0000; neighbours 8 Pt at 2.63 Å, 4 Al at 2.80 Å
Pt ×2 at 0.5000 0.0000 0.5000; neighbours 4 Cu at 2.63 Å, 4 Al at 2.63 Å, 4 Pt at 2.80 Å
Volume 54.2 Å³ per formula unit, formation energy -2.81 eV per formula unit